## Crystal structure (calculated, from a machine-learned potential, ±0.7 kcal/mol per atom)

### Ni5B2GeO10
Space group Pmc2_1 (No. 26), 36 atoms in the conventional cell
Cell: a = 2.945 Å, b = 9.278 Å, c = 12.043 Å
Ni ×2 at 0.0000 0.2582 0.2183; neighbours 6 O at 1.86–2.23 Å
Ni ×2 at 0.0000 0.2610 0.7830; neighbours 6 O at 1.96–2.10 Å
Ni ×2 at 0.0000 0.2551 0.4974; neighbours 6 O at 1.91–2.18 Å
Ni ×2 at 0.5000 0.7342 0.4960; neighbours 6 O at 1.94–2.24 Å
Ni ×2 at 0.5000 0.4842 0.3846; neighbours 6 O at 1.97–2.08 Å
Ge ×2 at 0.5000 0.0074 0.6147; neighbours 6 O at 1.90–1.98 Å
B ×2 at 0.5000 0.5265 0.1389; neighbours 3 O at 1.37–1.39 Å
B ×2 at 0.5000 0.9884 0.8614; neighbours 3 O at 1.34–1.41 Å
O ×2 at 0.0000 0.3484 0.3562; neighbours 4 Ni at 1.86–1.97 Å
O ×2 at 0.0000 0.1316 0.6433; neighbours 2 Ge at 1.90 Å, 2 Ni at 2.07–2.10 Å
O ×2 at 0.0000 0.6343 0.4241; neighbours 5 Ni at 1.94–2.08 Å
O ×2 at 0.0000 0.8790 0.5811; neighbours 2 Ge at 1.94 Å, 3 Ni at 2.09–2.24 Å
O ×2 at 0.5000 0.3762 0.1393; neighbours 1 B at 1.39 Å, 3 Ni at 2.01–2.07 Å
O ×2 at 0.5000 0.1333 0.8596; neighbours 1 B at 1.34 Å, 3 Ni at 2.05–2.10 Å
O ×2 at 0.5000 0.3952 0.5424; neighbours 1 B at 1.37 Å, 3 Ni at 2.04–2.07 Å
O ×2 at 0.5000 0.0881 0.4623; neighbours 1 B at 1.41 Å, 1 Ge at 1.98 Å, 2 Ni at 2.18 Å
O ×2 at 0.5000 0.5993 0.2375; neighbours 1 B at 1.37 Å, 3 Ni at 2.04–2.07 Å
O ×2 at 0.5000 0.9136 0.7600; neighbours 1 B at 1.40 Å, 1 Ge at 1.96 Å, 2 Ni at 2.23 Å
Volume 164.5 Å³ per formula unit, formation energy −735 kcal/mol

* * *

## Crystal structure (±5 kJ/mol per atom)

KMgNi2H3Se2O10
Space group P1 (No. 1), 19 atoms in the conventional cell
Cell: a = 5.827 Å, b = 5.828 Å, c = 7.675 Å, α = 104.60 °, β = 101.28 °, γ = 114.16 °
K ×1 at 0.5143 0.9322 0.4502
Mg ×1 at 0.4324 0.3320 0.7648
Ni ×1 at 0.4874 0.9950 0.9773
Ni ×1 at 0.9817 0.4888 0.9774
H ×1 at 0.1748 0.5560 0.7310
H ×1 at 0.8194 0.4872 0.3056
H ×1 at 0.6306 0.5460 0.1695
Se ×1 at 0.1102 0.1370 0.2477
Se ×1 at 0.8859 0.7822 0.6682
O ×1 at 0.2485 0.2298 0.4787
O ×1 at 0.9648 0.5691 0.5327
O ×1 at 0.2103 0.4051 0.1900
O ×1 at 0.7844 0.9787 0.1902
O ×1 at 0.7830 0.6358 0.8209
O ×1 at 0.1844 0.0378 0.8210
O ×1 at 0.2769 0.5815 0.8587
O ×1 at 0.7257 0.4433 0.1676
O ×1 at 0.2218 0.9323 0.1544
O ×1 at 0.6680 0.1482 0.8169
Volume 216.6 Å³ per formula unit, formation energy −2432 kJ/mol